## Lowest-energy products of mixtures of solids, 0 K (computed)

3 BaO + 2 Sm -> 3 Ba + Sm2O3   -159 ± 15 kJ/mol
Tl2S + Pr2S3: no products of lower energy found
XeF4 + UF6: no products of lower energy found
OsSe2 + 2 Mn -> Os + 2 MnSe   -283 ± 18 kJ/mol
AgCl + Hg2Cl2: no products of lower energy found
4 CrO3 + 3 Re -> 2 Cr2O3 + 3 ReO2   -1260 ± 40 kJ/mol

* * *

## BaLO3 (Pm-3m), L = Eu, Dy, Er, Tm and Yb (±0.03 eV per atom)

- BaEuO3: a 4.379 Å, volume per formula unit 83.9 Å³, L–O distance 2.19 Å, energy of formation −13.51 eV per formula unit
- BaDyO3: a 4.276 Å, volume per formula unit 78.2 Å³, L–O distance 2.14 Å, energy of formation −15.74 eV per formula unit
- BaErO3: a 4.276 Å, volume per formula unit 78.2 Å³, L–O distance 2.14 Å, energy of formation −15.32 eV per formula unit
- BaTmO3: a 4.265 Å, volume per formula unit 77.6 Å³, L–O distance 2.13 Å, energy of formation −15.32 eV per formula unit
- BaYbO3: a 4.283 Å, volume per formula unit 78.5 Å³, L–O distance 2.14 Å, energy of formation −14.41 eV per formula unit

* * *

## Ba4Z6O (P6_3mc), Z = Cl, Br and I (±0.03 eV/atom)

| compound | a (Å) | c (Å) | volume per formula unit (Å³) | Z–Ba distance (Å) | formation energy from the elements (eV/atom) |
| --- | --- | --- | --- | --- | --- |
| Ba4Cl6O | 9.905 | 7.520 | 319.5 | 3.11 | -3.024 |
| Ba4Br6O | 10.269 | 7.861 | 358.9 | 3.26 | -2.704 |
| Ba4I6O | 10.805 | 8.406 | 425.0 | 3.46 | -2.322 |

* * *

## Lowest-energy products of mixtures of solids, 0 K

3 BaO + 14 Zn ⟶ BaZn13 + Ba2ZnO3   -0.86 ± 0.4 eV
Bi2S3 + 3 Ba ⟶ 2 Bi + 3 BaS   -13.23 ± 0.3 eV
HgF2 + CaF2: no products of lower energy found
Ho2S3 + Lu2S3: no products of lower energy found

* * *

## Polymorphs of BaO10 (±7 meV/atom)

a) P2_1/c, 187.1 Å³ per formula unit, energy above the lowest 91 meV/atom
   Ba: 12 O at 2.62–3.52 Å
   O: 1 to 2 O at 1.21–1.40 Å, 0 to 3 Ba at 2.62–3.52 Å

b) P2_1/c, 169.6 Å³ per formula unit, energy above the lowest 98 meV/atom
   Ba: 15 O at 2.74–3.53 Å
   O: 1 to 2 O at 1.20–1.35 Å, 0 to 3 Ba at 2.74–3.53 Å

c) P1, 190.5 Å³ per formula unit, energy above the lowest 0 meV/atom
   Ba: 14 O at 2.77–3.26 Å
   O: 1 O at 1.21–1.33 Å, 0 to 3 Ba at 2.77–3.26 Å

* * *

## Average voltages against Mg, lowest structures at 0 K (±0.14 V)

composition without Mg  step                          Mg per unit of it  voltage against Mg metal (V)
BaFeBP2O9               BaFeBP2O9 to Ba2MgFe2B2P4O18  0 to 0.5           2.75
BaMnO3                  BaMnO3 to BaMgMnO3            0 to 1             1.61